# Crystal structures (computed, from a machine-learned potential, ±5 kJ/mol per atom)

Li4CrTi4V4O18
Space group P2_1 (No. 4), 62 atoms in the conventional cell
Cell: a = 2.917 Å, b = 23.143 Å, c = 9.287 Å, β = 90.05 °
Li ×2 at 0.0039 0.9870 0.9595; neighbours 5 O at 2.03–2.12 Å
Li ×2 at 0.0177 0.1949 0.9258; neighbours 5 O at 2.13–2.27 Å
Li ×2 at 0.0003 0.5143 0.4549; neighbours 5 O at 2.05–2.09 Å
Li ×2 at 0.7483 0.2909 0.4027; neighbours 4 O at 1.92–2.28 Å
Ti ×2 at 0.9933 0.0982 0.7360; neighbours 6 O at 1.87–2.05 Å
Ti ×2 at 0.4978 0.8096 0.9455; neighbours 6 O at 1.91–2.07 Å
Ti ×2 at 0.0290 0.4014 0.2270; neighbours 6 O at 1.84–2.08 Å
Ti ×2 at 0.5134 0.6911 0.4366; neighbours 6 O at 1.89–2.05 Å
V ×2 at 0.0013 0.3197 0.7171; neighbours 6 O at 1.98–2.10 Å
V ×2 at 0.4984 0.5832 0.9244; neighbours 6 O at 1.91–2.01 Å
V ×2 at 0.0046 0.1818 0.2203; neighbours 6 O at 1.99–2.19 Å
V ×2 at 0.4993 0.9149 0.4363; neighbours 6 O at 1.78–2.00 Å
Cr ×2 at 0.9996 0.4994 0.7488; neighbours 6 O at 1.96–2.09 Å
O ×2 at 0.0013 0.4105 0.7099; neighbours 3 V at 1.99–2.10 Å, 1 Cr at 2.09 Å
O ×2 at 0.9969 0.5873 0.7771; neighbours 3 V at 2.00–2.19 Å, 1 Cr at 2.05 Å
O ×2 at 0.4940 0.9484 0.8285; neighbours 2 Ti at 1.84–1.94 Å, 2 Li at 2.08–2.12 Å
O ×2 at 0.4942 0.1589 0.7685; neighbours 3 Ti at 2.04 Å, 2 Li at 2.18–2.27 Å
O ×2 at 0.4962 0.6658 0.9196; neighbours 3 V at 1.91–1.99 Å, 2 Li at 2.13–2.18 Å
O ×2 at 0.9977 0.7577 0.8945; neighbours 2 Ti at 1.95 Å, 1 V at 2.05 Å, 1 Li at 2.21 Å
O ×2 at 0.4997 0.4992 0.8897; neighbours 2 Cr at 1.96 Å, 1 V at 1.97 Å, 2 Li at 2.03–2.05 Å
O ×2 at 0.4998 0.2970 0.8511; neighbours 1 Ti at 1.91 Å, 2 V at 1.98 Å
O ×2 at 0.9971 0.8642 0.9642; neighbours 3 Ti at 1.94–1.98 Å
O ×2 at 0.9988 0.0750 0.9290; neighbours 1 Ti at 1.87 Å, 2 V at 2.00 Å, 1 Li at 2.06 Å
O ×2 at 0.5063 0.5532 0.3280; neighbours 2 Ti at 1.89 Å, 2 Li at 2.07–2.09 Å
O ×2 at 0.4992 0.3427 0.2612; neighbours 1 Li at 1.92 Å, 3 Ti at 1.96–2.08 Å
O ×2 at 0.4983 0.8378 0.4306; neighbours 3 V at 1.78–2.05 Å, 1 Li at 2.02 Å
O ×2 at 0.0091 0.7459 0.3923; neighbours 2 Ti at 1.97–1.99 Å, 1 V at 1.99 Å, 1 Li at 2.28 Å
O ×2 at 0.5002 0.9962 0.3961; neighbours 1 V at 1.92 Å, 2 Cr at 1.98 Å, 2 Li at 2.05 Å
O ×2 at 0.5057 0.2084 0.3576; neighbours 1 Ti at 1.95 Å, 2 V at 2.03 Å, 1 Li at 2.08 Å
O ×2 at 0.0070 0.6388 0.4590; neighbours 3 Ti at 1.89–2.04 Å
O ×2 at 0.0001 0.4263 0.4272; neighbours 1 Ti at 1.95 Å, 2 V at 1.95 Å, 1 Li at 2.05 Å
Volume 313.5 Å³ per formula unit, formation energy -8170 kJ/mol

---

MgSi2
Space group Pm (No. 6), 12 atoms in the conventional cell
Cell: a = 6.731 Å, b = 3.716 Å, c = 9.409 Å, β = 106.37 °
Mg ×1 at 0.1909 0.5000 0.1683; neighbours 6 Si at 2.69–2.97 Å, 3 Mg at 3.13–3.23 Å
Mg ×1 at 0.2981 0.5000 0.8550; neighbours 7 Si at 2.79–3.04 Å, 3 Mg at 3.17–3.23 Å
Mg ×1 at 0.5716 0.0000 0.7124; neighbours 6 Si at 2.65–2.96 Å, 2 Mg at 3.17 Å
Mg ×1 at 0.9108 0.0000 0.2987; neighbours 6 Si at 2.81–3.14 Å, 2 Mg at 3.13 Å
Si ×1 at 0.8702 0.5000 0.8094; neighbours 3 Si at 2.37 Å, 3 Mg at 2.70–2.79 Å
Si ×1 at 0.6056 0.0000 0.0186; neighbours 3 Si at 2.34–2.43 Å, 4 Mg at 2.82–2.88 Å
Si ×1 at 0.5739 0.5000 0.4193; neighbours 4 Si at 2.40–2.48 Å, 1 Mg at 2.97 Å
Si ×1 at 0.1638 0.0000 0.5973; neighbours 3 Si at 2.37–2.43 Å, 4 Mg at 2.65–2.99 Å
Si ×1 at 0.5898 0.5000 0.1663; neighbours 3 Si at 2.34–2.41 Å, 4 Mg at 2.69–3.03 Å
Si ×1 at 0.9426 0.0000 0.9722; neighbours 3 Si at 2.37–2.43 Å, 4 Mg at 2.81–3.14 Å
Si ×1 at 0.9385 0.5000 0.5748; neighbours 4 Si at 2.37–2.48 Å, 1 Mg at 3.04 Å
Si ×1 at 0.3442 0.0000 0.4075; neighbours 3 Si at 2.40–2.43 Å, 4 Mg at 2.81–2.88 Å
Volume 56.4 Å³ per formula unit, formation energy 39 kJ/mol

---

Na4Mn2C4AsO16
Space group Cc (No. 9), 108 atoms in the conventional cell
Cell: a = 13.536 Å, b = 13.307 Å, c = 9.764 Å, β = 132.19 °
Na ×4 at 0.2652 0.8415 0.8544; neighbours 8 O at 2.28–2.89 Å
Na ×4 at 0.1585 0.9137 0.1668; neighbours 6 O at 2.26–3.02 Å
Na ×4 at 0.2129 0.3221 0.5942; neighbours 6 O at 2.28–2.82 Å
Na ×4 at 0.3481 0.4247 0.3406; neighbours 6 O at 2.30–2.58 Å
Mn ×4 at 0.7521 0.2494 0.5048; neighbours 6 O at 1.90–2.21 Å
Mn ×4 at 0.0026 0.4997 0.0086; neighbours 6 O at 1.92–2.18 Å
As ×4 at 0.0071 0.1176 0.2428; neighbours 4 O at 1.65–1.72 Å
C ×4 at 0.3288 0.0381 0.0878; neighbours 3 O at 1.26–1.30 Å
C ×4 at 0.5105 0.2182 0.4417; neighbours 3 O at 1.27–1.29 Å
C ×4 at 0.4955 0.2172 0.0737; neighbours 3 O at 1.27–1.29 Å
C ×4 at 0.1741 0.5367 0.4249; neighbours 3 O at 1.26–1.30 Å
O ×4 at 0.3886 0.9757 0.0619; neighbours 1 C at 1.30 Å, 1 Mn at 1.96 Å, 1 Na at 2.35 Å
O ×4 at 0.4049 0.5646 0.2661; neighbours 1 As at 1.70 Å, 3 Na at 2.31–3.02 Å
O ×4 at 0.2642 0.1114 0.9723; neighbours 1 C at 1.29 Å, 1 Mn at 1.91 Å, 1 Na at 2.31 Å
O ×4 at 0.5446 0.1411 0.5456; neighbours 1 C at 1.29 Å, 1 Mn at 1.92 Å, 1 Na at 2.89 Å
O ×4 at 0.3297 0.9746 0.7166; neighbours 1 C at 1.26 Å, 1 Mn at 2.18 Å, 2 Na at 2.51–2.70 Å
O ×4 at 0.8723 0.1898 0.0709; neighbours 1 As at 1.72 Å, 3 Na at 2.32–2.56 Å
O ×4 at 0.0543 0.0516 0.1521; neighbours 1 As at 1.65 Å, 3 Na at 2.26–2.55 Å
O ×4 at 0.1183 0.2630 0.7047; neighbours 1 C at 1.27 Å, 1 Mn at 2.18 Å, 2 Na at 2.30–2.50 Å
O ×4 at 0.4585 0.1399 0.9688; neighbours 1 C at 1.29 Å, 1 Mn at 1.92 Å, 1 Na at 2.82 Å
O ×4 at 0.1360 0.1738 0.4355; neighbours 1 As at 1.65 Å, 3 Na at 2.28–2.37 Å
O ×4 at 0.6029 0.2779 0.4843; neighbours 1 C at 1.29 Å, 1 Mn at 1.93 Å, 1 Na at 2.82 Å
O ×4 at 0.4063 0.2779 0.0365; neighbours 1 C at 1.29 Å, 1 Mn at 1.93 Å
O ×4 at 0.8891 0.2601 0.8088; neighbours 1 C at 1.27 Å, 1 Mn at 2.21 Å, 2 Na at 2.28–2.58 Å
O ×4 at 0.1753 0.4792 0.7989; neighbours 1 C at 1.26 Å, 1 Mn at 2.16 Å, 1 Na at 2.45 Å
O ×4 at 0.1122 0.4760 0.4495; neighbours 1 C at 1.30 Å, 1 Mn at 1.94 Å, 1 Na at 2.34 Å
O ×4 at 0.2368 0.6113 0.5371; neighbours 1 C at 1.29 Å, 1 Mn at 1.90 Å, 1 Na at 2.30 Å
Volume 325.8 Å³ per formula unit, formation energy -4397 kJ/mol